# Crystal structures (calculated, ±0.05 eV per atom)

Pb2TmSbO6
Space group C2/c (No. 15), 40 atoms in the conventional cell
Cell: a = 10.118 Å, b = 5.787 Å, c = 10.091 Å, β = 108.51 °
Tm ×4 at 0.5000 0.2472 0.2500; neighbours 6 O at 2.18–2.25 Å
Sb ×4 at 0.7500 0.2500 0.0000; neighbours 6 O at 1.98 Å
Pb ×8 at 0.6323 0.7153 0.1281; neighbours 7 O at 2.42–3.06 Å
O ×8 at 0.8430 0.4833 0.6161; neighbours 1 Sb at 1.99 Å, 1 Tm at 2.18 Å, 3 Pb at 2.46–3.06 Å
O ×8 at 0.6478 0.4644 0.8495; neighbours 1 Sb at 1.98 Å, 1 Tm at 2.25 Å, 2 Pb at 2.42–2.85 Å
O ×8 at 0.6005 0.2958 0.0863; neighbours 1 Sb at 1.99 Å, 1 Tm at 2.22 Å, 2 Pb at 2.47–2.65 Å
Volume 140.1 Å³ per formula unit, formation energy -20.74 eV per formula unit

Cu2AlGaSe2S2
Space group C2 (No. 5), 16 atoms in the conventional cell
Cell: a = 7.714 Å, b = 10.710 Å, c = 5.433 Å, β = 134.78 °
Al ×2 at 0.0000 0.5051 0.5000; neighbours 2 S at 2.26 Å, 2 Se at 2.37 Å
Ga ×2 at 0.0000 0.7477 0.0000; neighbours 2 S at 2.30 Å, 2 Se at 2.38 Å
Cu ×2 at 0.5000 0.7355 0.0000; neighbours 2 S at 2.31 Å, 2 Se at 2.43 Å
Cu ×2 at 0.5000 0.5124 0.5000; neighbours 2 S at 2.32 Å, 2 Se at 2.42 Å
Se ×4 at 0.7470 0.8758 0.4945; neighbours 1 Al at 2.37 Å, 1 Ga at 2.38 Å, 2 Cu at 2.42 Å
S ×4 at 0.7633 0.6238 0.0143; neighbours 1 Al at 2.26 Å, 1 Ga at 2.30 Å, 2 Cu at 2.31 Å
Volume 159.3 Å³ per formula unit, formation energy -6.59 eV per formula unit

Li5Mn3O8
Space group P1 (No. 1), 16 atoms in the conventional cell
Cell: a = 4.895 Å, b = 4.982 Å, c = 5.791 Å, α = 90.96 °, β = 91.02 °, γ = 108.64 °
Li ×1 at 0.0127 0.5087 0.4898; neighbours 6 O at 1.95–2.36 Å
Li ×1 at 0.5018 0.5021 0.2617; neighbours 6 O at 1.99–2.14 Å
Li ×1 at 0.9941 0.4982 0.0006; neighbours 6 O at 2.01–2.13 Å
Li ×1 at 0.5008 0.4972 0.7323; neighbours 6 O at 2.06–2.26 Å
Li ×1 at 0.5023 0.0060 0.4999; neighbours 6 O at 2.01–2.12 Å
Mn ×1 at 0.0017 0.9998 0.7454; neighbours 6 O at 1.91–2.18 Å, 1 Mn at 2.82 Å
Mn ×1 at 0.0018 0.0032 0.2587; neighbours 6 O at 1.85–1.98 Å, 1 Mn at 2.82 Å
Mn ×1 at 0.4982 0.9940 0.0036; neighbours 6 O at 1.88–1.93 Å
O ×1 at 0.2513 0.7707 0.7664; neighbours 2 Mn at 1.90–1.92 Å, 4 Li at 2.07–2.13 Å
O ×1 at 0.7862 0.7745 0.4916; neighbours 2 Mn at 1.89–1.91 Å, 4 Li at 1.98–2.17 Å
O ×1 at 0.2490 0.7804 0.2337; neighbours 2 Mn at 1.89–1.92 Å, 4 Li at 2.03–2.14 Å
O ×1 at 0.7373 0.7654 0.0207; neighbours 3 Mn at 1.88–2.18 Å, 3 Li at 2.04–2.19 Å
O ×1 at 0.7504 0.2225 0.2367; neighbours 2 Mn at 1.89 Å, 4 Li at 2.06–2.13 Å
O ×1 at 0.2395 0.2151 0.0061; neighbours 3 Mn at 1.93–1.98 Å, 3 Li at 2.13–2.26 Å
O ×1 at 0.7386 0.2155 0.7737; neighbours 2 Mn at 1.91–1.93 Å, 4 Li at 2.01–2.36 Å
O ×1 at 0.2342 0.2466 0.4791; neighbours 2 Mn at 1.85–2.10 Å, 4 Li at 1.95–2.06 Å
Volume 133.7 Å³ per formula unit, formation energy -34.97 eV per formula unit

BaAuO3
Space group Pm-3m (No. 221), 5 atoms in the conventional cell
Cell: a = 4.112 Å
Ba ×1 at 0.0000 0.0000 0.0000; neighbours 12 O at 2.91 Å
Au ×1 at 0.5000 0.5000 0.5000; neighbours 6 O at 2.06 Å
O ×3 at 0.5000 0.5000 0.0000; neighbours 2 Au at 2.06 Å, 4 Ba at 2.91 Å
Volume 69.5 Å³ per formula unit, formation energy -6.04 eV per formula unit

LiBiW2O8
Space group P2/c (No. 13), 24 atoms in the conventional cell
Cell: a = 4.955 Å, b = 6.096 Å, c = 11.002 Å, β = 115.02 °
Li ×2 at 0.0000 0.7614 0.2500; neighbours 4 O at 1.97–2.10 Å
Bi ×2 at 0.5000 0.3222 0.2500; neighbours 6 O at 2.26–2.46 Å
W ×4 at 0.2689 0.8275 0.0178; neighbours 6 O at 1.77–2.25 Å
O ×4 at 0.1558 0.8987 0.5974; neighbours 2 W at 1.99–2.07 Å, 1 Bi at 2.26 Å
O ×4 at 0.2722 0.3614 0.3940; neighbours 1 W at 1.79 Å, 1 Bi at 2.31 Å
O ×4 at 0.3409 0.9113 0.3907; neighbours 2 W at 1.84–2.25 Å, 1 Li at 1.97 Å
O ×4 at 0.2210 0.6506 0.1350; neighbours 1 W at 1.77 Å, 1 Li at 2.10 Å, 1 Bi at 2.46 Å
Volume 150.6 Å³ per formula unit, formation energy -24.99 eV per formula unit

Cs2Tb6Te7N2
Space group C2/m (No. 12), 34 atoms in the conventional cell
Cell: a = 23.762 Å, b = 4.185 Å, c = 11.316 Å, β = 103.75 °
Cs ×4 at 0.9347 0.0000 0.8028; neighbours 8 Te at 3.79–4.28 Å, 3 Cs at 4.19–4.79 Å, 7 Tb at 4.64–5.33 Å
Tb ×4 at 0.8346 0.0000 0.1080; neighbours 1 N at 2.17 Å, 5 Te at 3.03–3.23 Å, 2 Cs at 4.64–5.33 Å
Tb ×4 at 0.9094 0.5000 0.3623; neighbours 2 N at 2.39 Å, 5 Te at 3.14–4.11 Å, 4 Cs at 4.99–5.31 Å
Tb ×4 at 0.7162 0.5000 0.6292; neighbours 1 N at 2.17 Å, 5 Te at 3.04–3.14 Å, 1 Cs at 5.33 Å
Te ×4 at 0.8365 0.5000 0.5599; neighbours 4 Tb at 3.04–3.14 Å, 2 Cs at 3.79 Å
Te ×2 at 0.0000 0.0000 0.5000; neighbours 4 Tb at 3.14 Å, 2 Cs at 4.08 Å
Te ×4 at 0.7405 0.5000 0.1619; neighbours 6 Tb at 3.14–4.11 Å, 1 Cs at 4.28 Å
Te ×4 at 0.9249 0.5000 0.0935; neighbours 3 Tb at 3.03–3.15 Å, 4 Cs at 3.88–3.95 Å
N ×4 at 0.8625 0.0000 0.3053; neighbours 4 Tb at 2.17–2.39 Å
Volume 546.6 Å³ per formula unit, formation energy -28.87 eV per formula unit

Li7V8P12O48
Space group P1 (No. 1), 75 atoms in the conventional cell
Cell: a = 8.437 Å, b = 8.578 Å, c = 11.847 Å, α = 90.20 °, β = 90.38 °, γ = 90.68 °
Li: neighbours 4 O at 1.87–2.01 Å
V: neighbours 6 O at 1.77–2.04 Å
P: neighbours 4 O at 1.50–1.57 Å
O: neighbours 1 P at 1.50–1.57 Å, 1 V at 1.77–2.04 Å, 0 to 1 Li at 1.87–2.01 Å
Volume 857.3 Å³ per formula unit, formation energy -192.91 eV per formula unit

LiRhIn2
Space group Fm-3m (No. 225), 16 atoms in the conventional cell
Cell: a = 6.390 Å
Li ×4 at 0.5000 0.0000 0.0000; neighbours 8 In at 2.77 Å, 6 Rh at 3.19 Å
In ×8 at 0.7500 0.2500 0.7500; neighbours 4 Li at 2.77 Å, 4 Rh at 2.77 Å, 6 In at 3.19 Å
Rh ×4 at 0.0000 0.0000 0.0000; neighbours 8 In at 2.77 Å, 6 Li at 3.19 Å
Volume 65.2 Å³ per formula unit, formation energy -1.96 eV per formula unit